# Relaxed crystal structures (calculated, machine-learned potential, ±0.03 eV per atom)

### RbTaO3
Space group P-1 (No. 2), 20 atoms in the conventional cell
Cell: a = 5.088 Å, b = 8.373 Å, c = 8.889 Å, α = 113.96 °, β = 93.68 °, γ = 94.83 °
Rb ×1 at 0.5000 0.5000 0.0000; neighbours 8 O at 2.79–3.64 Å
Rb ×2 at 0.9147 0.2036 0.5961; neighbours 8 O at 2.82–3.28 Å
Rb ×1 at 0.5000 0.5000 0.5000; neighbours 6 O at 2.74–3.12 Å
Ta ×2 at 0.5280 0.0107 0.8129; neighbours 6 O at 1.79–2.36 Å
Ta ×2 at 0.9996 0.7848 0.8553; neighbours 6 O at 1.79–2.44 Å
O ×2 at 0.2624 0.0725 0.9896; neighbours 4 Ta at 2.07–2.44 Å, 1 Rb at 3.64 Å
O ×2 at 0.7834 0.2162 0.9553; neighbours 2 Ta at 1.96–1.97 Å, 2 Rb at 2.79–3.27 Å
O ×2 at 0.4025 0.1069 0.6805; neighbours 1 Ta at 1.79 Å, 4 Rb at 2.82–3.33 Å
O ×2 at 0.8489 0.5607 0.7710; neighbours 1 Ta at 1.79 Å, 3 Rb at 2.74–2.95 Å
O ×2 at 0.2900 0.7792 0.7275; neighbours 2 Ta at 1.91–2.02 Å, 2 Rb at 2.75–3.06 Å
O ×2 at 0.8019 0.8757 0.7047; neighbours 2 Ta at 1.92–2.04 Å, 3 Rb at 2.98–3.28 Å
Volume 85.7 Å³ per formula unit, formation energy −14.25 eV per formula unit

---

### Rb8Ta6O19
Space group I4/m (No. 87), 66 atoms in the conventional cell
Cell: a = 9.680 Å, c = 13.337 Å
Rb ×16 at 0.0875 0.2741 0.3547; neighbours 6 O at 2.74–3.15 Å
Ta ×4 at 0.5000 0.5000 0.6737; neighbours 6 O at 1.81–2.32 Å
Ta ×8 at 0.6078 0.7196 0.5000; neighbours 6 O at 1.81–2.37 Å
O ×8 at 0.2683 0.0872 0.0000; neighbours 2 Ta at 1.95–2.01 Å, 2 Rb at 2.74 Å
O ×16 at 0.0933 0.1801 0.1465; neighbours 2 Ta at 2.00 Å, 2 Rb at 2.92–3.12 Å
O ×8 at 0.7065 0.8778 0.5000; neighbours 1 Ta at 1.81 Å, 4 Rb at 2.81–3.15 Å
O ×4 at 0.5000 0.5000 0.8092; neighbours 1 Ta at 1.81 Å, 4 Rb at 2.85 Å
O ×2 at 0.5000 0.5000 0.5000; neighbours 6 Ta at 2.32–2.37 Å
Volume 624.9 Å³ per formula unit, formation energy −91.28 eV per formula unit

---

### Rb2Ta2O5
Space group Imma (No. 74), 36 atoms in the conventional cell
Cell: a = 5.785 Å, b = 15.978 Å, c = 5.748 Å
Rb ×8 at 0.5000 0.8782 0.0036; neighbours 10 O at 2.82–2.93 Å
Ta ×4 at 0.0000 0.0000 0.0000; neighbours 6 O at 2.04 Å
Ta ×4 at 0.0000 0.7500 0.9722; neighbours 4 O at 1.93–1.97 Å
O ×8 at 0.7500 0.5009 0.7500; neighbours 2 Ta at 2.04 Å, 4 Rb at 2.82 Å
O ×8 at 0.0000 0.8724 0.0051; neighbours 2 Ta at 1.97–2.04 Å, 4 Rb at 2.83–2.93 Å
O ×4 at 0.7500 0.7500 0.7500; neighbours 2 Ta at 1.93 Å, 4 Rb at 2.90 Å
Volume 132.8 Å³ per formula unit, formation energy −21.66 eV per formula unit

---

### Rb3TaO8
Space group I-42m (No. 121), 24 atoms in the conventional cell
Cell: a = 7.036 Å, c = 7.916 Å
Rb ×2 at 0.0000 0.0000 0.5000; neighbours 8 O at 2.82–2.93 Å
Rb ×4 at 0.5000 0.0000 0.2500; neighbours 12 O at 2.78–3.30 Å
Ta ×2 at 0.0000 0.0000 0.0000; neighbours 8 O at 2.00–2.05 Å
O ×8 at 0.7942 0.7942 0.0175; neighbours 1 O at 1.51 Å, 1 Ta at 2.05 Å, 5 Rb at 2.93–3.30 Å
O ×8 at 0.6351 0.6351 0.6862; neighbours 1 O at 1.51 Å, 1 Ta at 2.00 Å, 3 Rb at 2.78–2.82 Å
Volume 196.0 Å³ per formula unit, formation energy −19.56 eV per formula unit